Reaction energies between solids at 0 K (calculated)

2 Tl2S + SiS2 → Tl4SiS4
Formation energies (kcal/mol): Tl2S -20.1; SiS2 -54.4; Tl4SiS4 -112.5.
ΔE = 1×(-112.5) − 2×(-20.1) − 1×(-54.4) ≈ -18 ± 5 kcal/mol

RbBr + CoBr2 → RbCoBr3
Formation energies (kcal/mol): RbBr -93; CoBr2 -48; RbCoBr3 -144.
ΔE = 1×(-144) − 1×(-93) − 1×(-48) = -3 ± 0.8 kcal/mol

Rb2Te + Y2Te3 → 2 RbYTe2
Formation energies (kcal/mol): Rb2Te -81; Y2Te3 -194; RbYTe2 -152.
ΔE = 2×(-152) − 1×(-81) − 1×(-194) = -29 ± 6 kcal/mol

Cs2O + 7 H2O → 2 CsH7O4
Formation energies (kcal/mol): Cs2O -81.1; H2O -77.2; CsH7O4 -347.8.
ΔE = 2×(-347.8) − 1×(-81.1) − 7×(-77.2) ≈ -74 ± 18 kcal/mol

3 TiO2 + 4 EuO → Eu4Ti3O10
Formation energies (kcal/mol): TiO2 -226.8; EuO -142.5; Eu4Ti3O10 -1351.2.
ΔE = 1×(-1351.2) − 3×(-226.8) − 4×(-142.5) ≈ -101 ± 7 kcal/mol

Cs2O + 3 In2O3 → 2 CsIn3O5
Formation energies (kcal/mol): Cs2O -81.1; In2O3 -222.0; CsIn3O5 -389.5.
ΔE = 2×(-389.5) − 1×(-81.1) − 3×(-222.0) ≈ -32 ± 7 kcal/mol

---

Si3N4 + Zn3N2 ⟶ 3 ZnSiN2   -2.66 ± 0.4 eV
2 SrF2 + ScF3 ⟶ Sr2ScF7   -0.21 ± 0.07 eV

---

V2O5 + TiO2 → TiV2O7
Formation energies (eV): V2O5 -16.27; TiO2 -9.83; TiV2O7 -25.72.
ΔE = 1×(-25.72) − 1×(-16.27) − 1×(-9.83) = 0.38 ± 0.17 eV

MoO3 + 2 K2O → K4MoO5
Formation energies (eV): MoO3 -7.80; K2O -3.63; K4MoO5 -20.06.
ΔE = 1×(-20.06) − 1×(-7.80) − 2×(-3.63) = -5.00 ± 0.17 eV